Crystal structures (computed, from a machine-learned potential, ±1.2 kcal/mol per atom)

Tl2Ba2Mg3Ti4O12
Space group I4/mmm (No. 139), 46 atoms in the conventional cell
Cell: a = 3.824 Å, c = 44.490 Å
Ba ×4 at 0.0000 0.0000 0.1726; neighbours 5 O at 2.41–2.91 Å
Mg ×4 at 0.0000 0.0000 0.0759; neighbours 4 O at 2.12 Å
Mg ×2 at 0.5000 0.5000 0.5000; neighbours 8 O at 2.39 Å
Ti ×4 at 0.5000 0.5000 0.0300; neighbours 4 O at 1.91 Å, 1 Ti at 2.67 Å
Ti ×4 at 0.0000 0.0000 0.3915; neighbours 5 O at 1.77–1.99 Å
Tl ×4 at 0.5000 0.5000 0.2239; neighbours 5 O at 2.19–2.71 Å
O ×8 at 0.0000 0.5000 0.4036; neighbours 2 Ti at 1.99 Å, 2 Mg at 2.12 Å
O ×8 at 0.5000 0.0000 0.0321; neighbours 2 Ti at 1.91 Å, 2 Mg at 2.39 Å
O ×4 at 0.0000 0.0000 0.2268; neighbours 5 Tl at 2.19–2.71 Å, 1 Ba at 2.41 Å
O ×4 at 0.0000 0.0000 0.3518; neighbours 1 Ti at 1.77 Å, 4 Ba at 2.91 Å
Volume 325.3 Å³ per formula unit, formation energy -1322 kcal/mol

---

GdRh3
Space group P6_3/mmc (No. 194), 24 atoms in the conventional cell
Cell: a = 5.221 Å, c = 17.333 Å
Gd ×4 at 0.3333 0.6667 0.9584; neighbours 12 Rh at 3.00–3.28 Å, 4 Gd at 3.34–3.61 Å
Gd ×2 at 0.3333 0.6667 0.7500; neighbours 18 Rh at 3.01–3.38 Å, 2 Gd at 3.61 Å
Rh ×12 at 0.1672 0.8328 0.3737; neighbours 7 Rh at 2.60–2.66 Å, 5 Gd at 3.00–3.38 Å
Rh ×2 at 0.3333 0.6667 0.2500; neighbours 9 Rh at 2.62–3.01 Å, 3 Gd at 3.01 Å
Rh ×2 at 0.0000 0.0000 0.2500; neighbours 9 Rh at 2.62–3.01 Å, 3 Gd at 3.01 Å
Rh ×2 at 0.0000 0.0000 0.5000; neighbours 6 Rh at 2.66 Å, 6 Gd at 3.10 Å
Volume 68.2 Å³ per formula unit, formation energy -47 kcal/mol

---

Mg2Nd13B8Si4O43
Space group P2_1/m (No. 11), 140 atoms in the conventional cell
Cell: a = 9.176 Å, b = 15.871 Å, c = 11.746 Å, β = 106.18 °
Nd ×4 at 0.1796 0.3731 0.1409; neighbours 9 O at 2.34–2.63 Å
Nd ×4 at 0.6774 0.6303 0.1444; neighbours 9 O at 2.24–3.17 Å
Nd ×2 at 0.4464 0.7500 0.8602; neighbours 10 O at 2.35–3.22 Å
Nd ×2 at 0.0423 0.7500 0.1507; neighbours 9 O at 2.24–3.25 Å
Nd ×4 at 0.3578 0.5787 0.3004; neighbours 9 O at 2.37–2.85 Å
Nd ×4 at 0.1420 0.5867 0.7175; neighbours 10 O at 2.37–3.32 Å
Nd ×4 at 0.7598 0.6072 0.5038; neighbours 9 O at 2.31–3.09 Å
Nd ×2 at 0.2293 0.7500 0.5130; neighbours 9 O at 2.33–2.61 Å
Mg ×4 at 0.2543 0.5830 0.0096; neighbours 6 O at 2.02–2.10 Å
Si ×4 at 0.4580 0.5953 0.6139; neighbours 4 O at 1.62 Å
Si ×4 at 0.0366 0.5895 0.3797; neighbours 4 O at 1.61–1.64 Å
B ×4 at 0.5096 0.4672 0.1107; neighbours 3 O at 1.37 Å
B ×4 at 0.0072 0.5326 0.1100; neighbours 3 O at 1.37 Å
B ×2 at 0.3589 0.7500 0.1215; neighbours 3 O at 1.38 Å
B ×2 at 0.6320 0.7500 0.3595; neighbours 3 O at 1.38 Å
B ×2 at 0.9740 0.7500 0.6819; neighbours 3 O at 1.37 Å
B ×2 at 0.1505 0.7500 0.9044; neighbours 3 O at 1.37 Å
O ×4 at 0.6394 0.5822 0.6735; neighbours 1 Si at 1.63 Å, 3 Nd at 2.45–2.57 Å
O ×4 at 0.3385 0.5271 0.8807; neighbours 1 B at 1.37 Å, 1 Mg at 2.08 Å, 2 Nd at 2.43–2.52 Å
O ×4 at 0.5751 0.6044 0.9247; neighbours 1 B at 1.37 Å, 3 Nd at 2.52–2.61 Å
O ×4 at 0.8558 0.5728 0.3205; neighbours 1 Si at 1.63 Å, 3 Nd at 2.43–2.60 Å
O ×4 at 0.5822 0.6724 0.3120; neighbours 1 B at 1.38 Å, 3 Nd at 2.46–2.60 Å
O ×4 at 0.1622 0.5285 0.1308; neighbours 1 B at 1.38 Å, 1 Mg at 2.04 Å, 2 Nd at 2.41–2.47 Å
O ×4 at 0.0771 0.3951 0.9211; neighbours 1 B at 1.38 Å, 3 Nd at 2.51–2.61 Å
O ×4 at 0.0566 0.5451 0.8841; neighbours 1 B at 1.37 Å, 1 Mg at 2.08 Å, 2 Nd at 2.39–2.47 Å
O ×2 at 0.4837 0.7500 0.0768; neighbours 1 B at 1.39 Å, 3 Nd at 2.47–2.57 Å
O ×4 at 0.4475 0.5420 0.1337; neighbours 1 B at 1.38 Å, 1 Mg at 2.06 Å, 2 Nd at 2.40–2.51 Å
O ×4 at 0.3687 0.6528 0.6885; neighbours 1 Si at 1.64 Å, 3 Nd at 2.44–2.61 Å
O ×4 at 0.2846 0.6778 0.1388; neighbours 1 B at 1.38 Å, 1 Mg at 2.10 Å, 2 Nd at 2.41–2.54 Å
O ×4 at 0.0899 0.3270 0.3060; neighbours 1 B at 1.38 Å, 3 Nd at 2.42–2.50 Å
O ×4 at 0.1262 0.6608 0.3245; neighbours 1 Si at 1.64 Å, 3 Nd at 2.43–2.58 Å
O ×2 at 0.0154 0.7500 0.9329; neighbours 1 B at 1.37 Å, 3 Nd at 2.50–2.63 Å
O ×4 at 0.2258 0.6775 0.8906; neighbours 1 B at 1.37 Å, 1 Mg at 2.02 Å, 2 Nd at 2.44 Å
O ×4 at 0.0518 0.6218 0.5135; neighbours 1 Si at 1.62 Å, 3 Nd at 2.37–2.66 Å
O ×4 at 0.1168 0.5002 0.3707; neighbours 1 Si at 1.61 Å, 3 Nd at 2.33–2.85 Å
O ×4 at 0.3951 0.4992 0.5994; neighbours 1 Si at 1.62 Å, 3 Nd at 2.32–3.32 Å
O ×2 at 0.6756 0.7500 0.8076; neighbours 1 O at 1.51 Å, 3 Nd at 2.34 Å
O ×2 at 0.8112 0.7500 0.1805; neighbours 3 Nd at 2.24 Å
O ×2 at 0.1174 0.7500 0.6687; neighbours 1 B at 1.37 Å, 4 Nd at 2.33–3.22 Å
O ×4 at 0.4251 0.6451 0.4883; neighbours 1 Si at 1.63 Å, 3 Nd at 2.37–3.09 Å
O ×2 at 0.7461 0.7500 0.4657; neighbours 1 B at 1.39 Å, 2 Nd at 2.31 Å
O ×2 at 0.2759 0.2500 0.0587; neighbours 1 O at 1.51 Å, 6 Nd at 2.45–3.25 Å
Volume 821.4 Å³ per formula unit, formation energy -5486 kcal/mol

---

NaMgBiTi2O6
Space group Cm (No. 8), 22 atoms in the conventional cell
Cell: a = 7.041 Å, b = 7.683 Å, c = 6.985 Å, β = 116.20 °
Na ×2 at 0.9296 0.5000 0.4679; neighbours 3 O at 2.27 Å
Mg ×2 at 0.9068 0.5000 0.9110; neighbours 4 O at 1.94–1.97 Å
Ti ×4 at 0.2618 0.7383 0.1000; neighbours 5 O at 1.76–2.01 Å
Bi ×2 at 0.9262 0.0000 0.6154; neighbours 2 O at 2.24 Å
O ×4 at 0.4555 0.7484 0.9697; neighbours 2 Ti at 1.94 Å, 1 Mg at 1.97 Å
O ×2 at 0.7121 0.0000 0.0135; neighbours 2 Ti at 1.91 Å, 1 Mg at 1.94 Å
O ×4 at 0.3813 0.7124 0.3797; neighbours 1 Ti at 1.76 Å, 1 Bi at 2.24 Å, 1 Na at 2.28 Å
O ×2 at 0.7770 0.5000 0.1058; neighbours 1 Mg at 1.95 Å, 2 Ti at 2.01 Å, 1 Na at 2.27 Å
Volume 169.5 Å³ per formula unit, formation energy -615 kcal/mol

---

RbC2
Space group I4/mmm (No. 139), 6 atoms in the conventional cell
Cell: a = 4.549 Å, c = 7.642 Å
Rb ×2 at 0.5000 0.5000 0.0000; neighbours 10 C at 3.19–3.28 Å, 12 Rb at 4.55–4.99 Å
C ×4 at 0.0000 0.0000 0.9175; neighbours 1 C at 1.26 Å, 5 Rb at 3.19–3.28 Å
Volume 79.1 Å³ per formula unit, formation energy 82 kcal/mol

---

Rb2CoH8P4O16
Space group P-1 (No. 2), 31 atoms in the conventional cell
Cell: a = 6.908 Å, b = 7.346 Å, c = 7.715 Å, α = 81.19 °, β = 70.15 °, γ = 84.77 °
Rb ×2 at 0.5980 0.7238 0.7933; neighbours 11 O at 2.87–3.71 Å
Co ×1 at 0.0000 0.5000 0.0000; neighbours 6 O at 2.08–2.09 Å
P ×2 at 0.8461 0.2700 0.7391; neighbours 4 O at 1.49–1.60 Å
P ×2 at 0.2632 0.1934 0.7422; neighbours 4 O at 1.50–1.61 Å
H ×2 at 0.7630 0.0374 0.9523; neighbours 1 O at 1.01 Å
H ×2 at 0.1189 0.6857 0.6493; neighbours 1 O at 0.98 Å
H ×2 at 0.5752 0.2668 0.5769; neighbours 1 O at 1.01 Å
H ×2 at 0.1167 0.8214 0.7902; neighbours 1 O at 0.98 Å
O ×2 at 0.0538 0.7126 0.7771; neighbours 2 H at 0.98 Å, 1 Co at 2.09 Å, 1 Rb at 3.10 Å
O ×2 at 0.7540 0.0761 0.8240; neighbours 1 H at 1.01 Å, 1 P at 1.57 Å, 2 Rb at 2.96–3.55 Å
O ×2 at 0.7684 0.3479 0.5836; neighbours 1 P at 1.49 Å, 1 Rb at 3.33 Å
O ×2 at 0.8083 0.3857 0.8921; neighbours 1 P at 1.50 Å, 1 Co at 2.08 Å, 2 Rb at 2.89–3.10 Å
O ×2 at 0.0886 0.2334 0.6447; neighbours 2 P at 1.60 Å, 1 Rb at 3.32 Å
O ×2 at 0.2399 0.9999 0.8414; neighbours 1 P at 1.50 Å, 1 Rb at 3.01 Å
O ×2 at 0.4565 0.2069 0.5635; neighbours 1 H at 1.01 Å, 1 P at 1.56 Å, 1 Rb at 2.87 Å
O ×2 at 0.2551 0.3406 0.8590; neighbours 1 P at 1.50 Å, 1 Co at 2.09 Å, 2 Rb at 3.13–3.71 Å
Volume 363.5 Å³ per formula unit, formation energy -1397 kcal/mol

---

Tl3SnSe4
Space group P-1 (No. 2), 32 atoms in the conventional cell
Cell: a = 8.206 Å, b = 8.257 Å, c = 15.045 Å, α = 79.02 °, β = 82.69 °, γ = 88.82 °
Tl ×2 at 0.0127 0.4822 0.6160; neighbours 5 Se at 3.00–3.79 Å
Tl ×2 at 0.4754 0.4708 0.8919; neighbours 6 Se at 2.88–3.78 Å
Tl ×2 at 0.3741 0.2692 0.6238; neighbours 6 Se at 3.13–3.78 Å
Tl ×2 at 0.8314 0.7144 0.8549; neighbours 5 Se at 3.15–3.31 Å
Tl ×2 at 0.8388 0.1218 0.6022; neighbours 6 Se at 2.94–3.46 Å
Tl ×2 at 0.2655 0.8950 0.8683; neighbours 5 Se at 2.64–3.63 Å
Sn ×2 at 0.5693 0.6849 0.6429; neighbours 4 Se at 2.49–2.61 Å
Sn ×2 at 0.0651 0.2727 0.8853; neighbours 4 Se at 2.50–2.56 Å
Se ×2 at 0.6497 0.3219 0.4568; neighbours 1 Sn at 2.49 Å, 4 Tl at 3.05–3.37 Å
Se ×2 at 0.1814 0.6532 0.0095; neighbours 1 Sn at 2.54 Å, 4 Tl at 2.65–3.40 Å
Se ×2 at 0.5343 0.9003 0.7503; neighbours 1 Sn at 2.61 Å, 5 Tl at 2.64–3.78 Å
Se ×2 at 0.0181 0.0544 0.7906; neighbours 1 Sn at 2.56 Å, 3 Tl at 2.67–3.31 Å
Se ×2 at 0.6956 0.8610 0.0348; neighbours 1 Sn at 2.55 Å, 3 Tl at 2.75–3.23 Å
Se ×2 at 0.1666 0.2021 0.4513; neighbours 1 Sn at 2.53 Å, 5 Tl at 2.94–3.79 Å
Se ×2 at 0.1604 0.5361 0.7806; neighbours 1 Sn at 2.50 Å, 5 Tl at 3.00–3.78 Å
Se ×2 at 0.6526 0.4051 0.7246; neighbours 1 Sn at 2.53 Å, 4 Tl at 2.88–3.46 Å
Volume 248.1 Å³ per formula unit, formation energy -61 kcal/mol

---

MgSb
Space group Cm (No. 8), 12 atoms in the conventional cell
Cell: a = 15.187 Å, b = 3.389 Å, c = 5.943 Å, β = 107.13 °
Mg ×2 at 0.2222 0.0000 0.6914; neighbours 6 Sb at 2.96 Å, 2 Mg at 3.39 Å
Mg ×2 at 0.0555 0.5000 0.0246; neighbours 6 Sb at 2.96 Å, 2 Mg at 3.39 Å
Mg ×2 at 0.8888 0.0000 0.3673; neighbours 6 Sb at 2.96 Å, 2 Mg at 3.39 Å
Sb ×2 at 0.8884 0.0000 0.8665; neighbours 6 Mg at 2.96 Å
Sb ×2 at 0.2223 0.0000 0.1919; neighbours 6 Mg at 2.97 Å
Sb ×2 at 0.0557 0.5000 0.5250; neighbours 6 Mg at 2.96 Å
Volume 48.7 Å³ per formula unit, formation energy -13 kcal/mol

---

Crystal structures (±0.05 eV/atom)

Ag3Ge5P6
Space group I-43m (No. 217), 56 atoms in the conventional cell
Cell: a = 10.276 Å
Ag ×12 at 0.0000 0.8048 0.0000; neighbours 2 P at 2.52 Å, 4 Ag at 2.84 Å, 2 Ge at 3.06 Å
Ge ×12 at 0.7500 0.0000 0.5000; neighbours 4 P at 2.32 Å
Ge ×8 at 0.2101 0.2101 0.2101; neighbours 3 P at 2.45 Å, 3 Ag at 3.06 Å
P ×24 at 0.8711 0.8711 0.6403; neighbours 3 Ge at 2.32–2.45 Å, 1 Ag at 2.52 Å
Volume 271.2 Å³ per formula unit, formation energy -0.045 eV/atom

NaSn2P3O12
Space group R-3 (No. 148), 108 atoms in the conventional cell
Cell: a = 8.501 Å, c = 22.344 Å
Na ×3 at 0.3333 0.6667 0.6667; neighbours 6 O at 2.53 Å
Na ×3 at 0.0000 0.0000 0.5000; neighbours 6 O at 2.47 Å
Sn ×6 at 0.6667 0.3333 0.4804; neighbours 6 O at 2.00–2.03 Å
Sn ×6 at 0.0000 0.0000 0.3550; neighbours 6 O at 1.99–2.02 Å
P ×18 at 0.9581 0.3320 0.5831; neighbours 4 O at 1.52–1.53 Å
O ×18 at 0.1724 0.9833 0.5864; neighbours 1 P at 1.53 Å, 1 Sn at 2.02 Å, 1 Na at 2.47 Å
O ×18 at 0.5208 0.3939 0.4227; neighbours 1 P at 1.53 Å, 1 Sn at 2.03 Å, 1 Na at 2.53 Å
O ×18 at 0.5520 0.8330 0.4711; neighbours 1 P at 1.52 Å, 1 Sn at 2.00 Å
O ×18 at 0.8664 0.3357 0.6410; neighbours 1 P at 1.52 Å, 1 Sn at 1.99 Å
Volume 233.1 Å³ per formula unit, formation energy -2.397 eV/atom
Same arrangement of atoms: LiFe2P3O12, NaGe2P3O12